## Relaxed crystal structure (calculated, machine-learned potential, ±0.7 kcal/mol per atom)

K2CoCl4
Space group P2_1/c (No. 14), 28 atoms in the conventional cell
Cell: a = 6.764 Å, b = 9.443 Å, c = 12.560 Å, β = 106.64 °
K ×4; neighbours 7 Cl at 3.08–3.43 Å
K ×4; neighbours 7 Cl at 3.11–3.33 Å
Co ×4; neighbours 4 Cl at 2.26–2.28 Å
Cl ×4; neighbours 1 Co at 2.26 Å, 3 K at 3.08–3.21 Å
Cl ×4; neighbours 1 Co at 2.28 Å, 4 K at 3.08–3.33 Å
Cl ×4; neighbours 1 Co at 2.27 Å, 4 K at 3.13–3.43 Å
Cl ×4; neighbours 1 Co at 2.28 Å, 3 K at 3.09–3.20 Å
Volume 192.2 Å³ per formula unit, formation energy -287 kcal/mol

---

## Relaxed crystal structure (±0.03 eV/atom)

CoLa6Cl11
Space group P4_2/n (No. 86), 72 atoms in the conventional cell, origin choice 2
Cell: a = 11.284 Å, c = 14.434 Å
La ×8 at 0.0185 0.2364 0.9942; neighbours 7 Cl at 2.78–3.23 Å
La ×8 at 0.6881 0.0151 0.8529; neighbours 7 Cl at 2.90–3.09 Å
La ×8 at 0.6439 0.0053 0.1292; neighbours 7 Cl at 2.92–3.85 Å
Co ×4 at 0.0000 0.5000 0.0000
Cl ×8 at 0.8530 0.0036 0.0104; neighbours 4 La at 2.92–3.23 Å
Cl ×8 at 0.8884 0.2400 0.1577; neighbours 4 La at 2.78–3.85 Å
Cl ×8 at 0.9933 0.2989 0.7994; neighbours 4 La at 2.91–3.06 Å
Cl ×4 at 0.7500 0.2500 0.9229; neighbours 4 La at 2.92–3.20 Å
Cl ×4 at 0.2500 0.2500 0.8918; neighbours 4 La at 3.00–3.13 Å
Cl ×4 at 0.7500 0.7500 0.8779; neighbours 4 La at 3.09–3.20 Å
Cl ×8 at 0.5202 0.9340 0.7146; neighbours 3 La at 2.90–3.00 Å
Volume 459.5 Å³ per formula unit, formation energy -2.280 eV/atom